Polymorphs of Eu3Ta (calculated, machine-learned potential, ±7 meV/atom)

a) Fm-3m, 126.3 Å³ per formula unit, relative energy 18 meV/atom
   Eu: 10 Eu at 3.45–3.98 Å, 4 Ta at 3.45 Å
   Eu: 8 Eu at 3.45 Å, 6 Ta at 3.98 Å
   Ta: 14 Eu at 3.45–3.98 Å
b) I4/mmm, 123.2 Å³ per formula unit, relative energy 0 meV/atom
   Eu: 4 Ta at 3.49 Å, 10 Eu at 3.49–4.81 Å
   Eu: 8 Eu at 3.49 Å, 4 Ta at 3.58 Å
   Ta: 12 Eu at 3.49–3.58 Å